# Crystal structures of Dy2S2O (calculated, machine-learned potential, ±0.8 kcal/mol)

1) P2_1/c, 94.8 Å³ per formula unit, relative energy 0.0 kcal/mol
   Dy: 1 O at 2.24 Å, 6 S at 2.73–2.91 Å
   Dy: 3 O at 2.24–2.28 Å, 4 S at 2.77–3.08 Å
   S: 5 Dy at 2.73–2.92 Å
   S: 5 Dy at 2.76–3.08 Å
   O: 4 Dy at 2.24–2.28 Å
2) Pnma, 97.5 Å³ per formula unit, relative energy 0.6 kcal/mol
   Dy: 1 O at 2.21 Å, 5 S at 2.70–2.74 Å
   Dy: 3 O at 2.26–2.28 Å, 5 S at 2.89–3.05 Å
   S: 5 Dy at 2.73–3.05 Å
   S: 5 Dy at 2.70–2.93 Å
   O: 4 Dy at 2.21–2.28 Å